Relaxed crystal structure (computed, ±0.05 eV/atom)

EuCo2Ga8
Space group Pbam (No. 55), 44 atoms in the conventional cell
Cell: a = 12.366 Å, b = 14.279 Å, c = 4.010 Å
Eu ×4 at 0.1587 0.3192 0.0000; neighbours 15 Ga at 3.09–3.92 Å, 5 Co at 3.94–4.03 Å, 2 Eu at 4.01 Å
Ga ×2 at 0.5000 0.5000 0.5000; neighbours 4 Co at 2.44 Å, 8 Ga at 2.66–2.90 Å
Ga ×2 at 0.5000 0.0000 0.0000; neighbours 2 Co at 2.34 Å, 8 Ga at 2.77–2.91 Å, 2 Eu at 3.24 Å
Ga ×4 at 0.6617 0.4548 0.0000; neighbours 3 Co at 2.42–2.53 Å, 6 Ga at 2.90–3.00 Å, 2 Eu at 3.91 Å
Ga ×4 at 0.4027 0.2544 0.0000; neighbours 2 Co at 2.32–2.35 Å, 8 Ga at 2.80–2.89 Å, 2 Eu at 3.16–3.34 Å
Ga ×4 at 0.5508 0.3182 0.5000; neighbours 2 Co at 2.59 Å, 6 Ga at 2.61–2.86 Å, 2 Eu at 3.11 Å
Ga ×4 at 0.3365 0.3790 0.5000; neighbours 2 Co at 2.60 Å, 5 Ga at 2.60–2.80 Å, 2 Eu at 3.10 Å
Ga ×4 at 0.1697 0.4898 0.5000; neighbours 2 Co at 2.53 Å, 8 Ga at 2.60–3.00 Å, 2 Eu at 3.16 Å
Ga ×4 at 0.7617 0.3248 0.5000; neighbours 2 Co at 2.53 Å, 7 Ga at 2.61–3.00 Å, 2 Eu at 3.14 Å
Ga ×4 at 0.9771 0.3671 0.5000; neighbours 2 Co at 2.62 Å, 8 Ga at 2.73–2.96 Å, 2 Eu at 3.09 Å
Co ×4 at 0.8478 0.4029 0.0000; neighbours 9 Ga at 2.34–2.62 Å, 3 Eu at 3.94–4.03 Å
Co ×4 at 0.4661 0.4071 0.0000; neighbours 9 Ga at 2.32–2.60 Å, 1 Co at 2.78 Å, 2 Eu at 4.00 Å
Volume 177.0 Å³ per formula unit, formation energy -0.415 eV/atom